Lowest-energy products of mixtures of solids, 0 K (computed, from a machine-learned potential)

P2O5 + Y2O3 → 2 YPO4
Formation energies (kJ/mol): P2O5 -1521.9; Y2O3 -1923.9; YPO4 -1992.3.
ΔE = 2×(-1992.3) − 1×(-1521.9) − 1×(-1923.9) ≈ -539 ± 19 kJ/mol

NdCl3 + V: no products of lower energy found

SiCl4 + TiCl4: no products of lower energy found

Li2Te + Al: no products of lower energy found

24 PtTe2 + 32 Sm → 5 SmPt3 + 3 Pt3Te4 + 9 Sm3Te4
Formation energies (kJ/mol): PtTe2 -113.99; Sm 0.00; SmPt3 -352.82; Pt3Te4 -237.77; Sm3Te4 -1194.01.
ΔE = 5×(-352.82) + 3×(-237.77) + 9×(-1194.01) − 24×(-113.99) − 32×(0.00) ≈ -10488 ± 150 kJ/mol

PtSe2 + 4 K → Pt + 2 K2Se
Formation energies (kJ/mol): PtSe2 -114; K 0; Pt 0; K2Se -371.
ΔE = 1×(0) + 2×(-371) − 1×(-114) − 4×(0) = -628 ± 30 kJ/mol

2 RuF3 + 3 Cd → 2 Ru + 3 CdF2
Formation energies (kJ/mol): RuF3 -636.3; Cd 0.0; Ru 0.0; CdF2 -705.4.
ΔE = 2×(0.0) + 3×(-705.4) − 2×(-636.3) − 3×(0.0) ≈ -844 ± 20 kJ/mol

RuSe2 + Ag2Se: no products of lower energy found

---

CoO + Zn ⟶ Co + ZnO   -1.24 ± 0.06 eV
Sc2S3 + IrS2: no products of lower energy found
TlCl3 + Ni ⟶ TlNiCl3   -2.20 ± 0.1 eV
AsI3 + LaI3: no products of lower energy found